Relaxed crystal structures (computed, machine-learned potential, ±0.05 eV/atom)

BaZnPb
Space group P6_3/mmc (No. 194), 6 atoms in the conventional cell
Cell: a = 4.756 Å, c = 9.644 Å
Ba ×2 at 0.0000 0.0000 0.0000
Zn ×2 at 0.6667 0.3333 0.7500
Pb ×2 at 0.6667 0.3333 0.2500
Volume 94.5 Å³ per formula unit, formation energy -0.560 eV/atom
Same arrangement of atoms: BeHfSi, SrZnSi, BaAuAs, EuZnGe

Ba2Pd
Space group Pnma (No. 62), 12 atoms in the conventional cell
Cell: a = 8.451 Å, b = 5.040 Å, c = 10.216 Å
Ba ×4 at 0.3553 0.2500 0.4250
Ba ×4 at 0.4848 0.2500 0.8349
Pd ×4 at 0.7522 0.2500 0.3931
Volume 108.8 Å³ per formula unit, formation energy -0.349 eV/atom

BaPd
Space group Cmcm (No. 63), 8 atoms in the conventional cell
Cell: a = 4.356 Å, b = 11.688 Å, c = 4.657 Å
Ba ×4 at 0.0000 0.6376 0.2500
Pd ×4 at 0.0000 0.9264 0.2500
Volume 59.3 Å³ per formula unit, formation energy -0.546 eV/atom

Ba2PdPt
Space group P4/mmm (No. 123), 4 atoms in the conventional cell
Cell: a = 5.384 Å, c = 3.814 Å
Ba ×2 at 0.5000 0.0000 0.0000
Pd ×1 at 0.0000 0.0000 0.5000
Pt ×1 at 0.5000 0.5000 0.5000
Volume 110.6 Å³ per formula unit, formation energy -0.552 eV/atom
Same arrangement of atoms: Ba2PdCu, LiY2Zn, LiY2In, LiSc2Ga